## Relaxed crystal structures (computed, ±0.05 eV per atom)

### Hf2RuIr
Space group I4/mmm (No. 139), 8 atoms in the conventional cell
Cell: a = 4.472 Å, c = 6.756 Å
Hf ×4 at 0.0000 0.5000 0.2500; neighbours 4 Ru at 2.80 Å, 4 Ir at 2.80 Å, 6 Hf at 3.16–3.38 Å
Ir ×2 at 0.0000 0.0000 0.5000; neighbours 8 Hf at 2.80 Å, 6 Ru at 3.16–3.38 Å
Ru ×2 at 0.0000 0.0000 0.0000; neighbours 8 Hf at 2.80 Å, 6 Ir at 3.16–3.38 Å
Volume 67.5 Å³ per formula unit, formation energy -3.47 eV per formula unit
Same arrangement of atoms: MgTaRh2, MgMnPd2, Nb2TcRh, ScTiRh2

### Na9Ca4Ta2P9O36
Space group P1 (No. 1), 360 atoms in the conventional cell
Cell: a = 8.985 Å, b = 22.456 Å, c = 23.686 Å, α = 89.60 °, β = 79.13 °, γ = 88.78 °
Na: neighbours 5 to 8 O at 2.18–3.05 Å
Ca: neighbours 6 to 8 O at 2.17–2.98 Å
Ta: neighbours 6 O at 1.88–2.06 Å
P: neighbours 4 O at 1.49–1.62 Å
O: neighbours 1 P at 1.49–1.62 Å, 0 to 2 Ca at 2.17–2.98 Å, 0 to 4 Na at 2.18–3.05 Å, 0 to 1 Ta at 1.88–2.06 Å
Volume 782.0 Å³ per formula unit, formation energy -168.35 eV per formula unit

### LiCu6OF11
Space group P1 (No. 1), 19 atoms in the conventional cell
Cell: a = 4.668 Å, b = 5.194 Å, c = 9.129 Å, α = 94.97 °, β = 91.81 °, γ = 95.91 °
Li ×1 at 0.5236 0.4026 0.8548; neighbours 5 F at 1.83–2.05 Å
Cu ×1 at 0.0071 0.0184 0.9820; neighbours 4 F at 1.87–1.93 Å
Cu ×1 at 0.4973 0.5981 0.1397; neighbours 1 O at 1.85 Å, 4 F at 1.93–2.20 Å
Cu ×1 at 0.9747 0.6212 0.3420; neighbours 1 O at 1.86 Å, 3 F at 1.90–1.96 Å
Cu ×1 at 0.4915 0.1442 0.3349; neighbours 1 O at 1.85 Å, 4 F at 1.92–2.29 Å
Cu ×1 at 0.5349 0.8641 0.6471; neighbours 5 F at 1.88–2.35 Å
Cu ×1 at 0.0339 0.3532 0.6445; neighbours 6 F at 1.88–2.33 Å
O ×1 at 0.7165 0.3767 0.2322; neighbours 3 Cu at 1.85 Å
F ×1 at 0.2361 0.8565 0.1141; neighbours 2 Cu at 1.89–1.93 Å
F ×1 at 0.7328 0.8705 0.2655; neighbours 3 Cu at 1.96–1.98 Å
F ×1 at 0.2795 0.3266 0.0113; neighbours 1 Li at 1.90 Å, 2 Cu at 1.93 Å
F ×1 at 0.2660 0.8772 0.4269; neighbours 3 Cu at 1.90–2.35 Å
F ×1 at 0.2222 0.3784 0.4123; neighbours 3 Cu at 1.93–2.33 Å
F ×1 at 0.7887 0.6086 0.5907; neighbours 2 Cu at 1.92 Å
F ×1 at 0.7631 0.1018 0.5437; neighbours 3 Cu at 1.88–2.29 Å
F ×1 at 0.3001 0.6175 0.7430; neighbours 2 Cu at 1.89 Å, 1 Li at 1.93 Å
F ×1 at 0.7412 0.7178 0.9508; neighbours 2 Cu at 1.89–2.20 Å, 1 Li at 1.96 Å
F ×1 at 0.2951 0.1239 0.7115; neighbours 2 Cu at 1.91 Å, 1 Li at 2.05 Å
F ×1 at 0.8041 0.1802 0.8422; neighbours 1 Li at 1.83 Å, 2 Cu at 1.87–2.33 Å
Volume 219.2 Å³ per formula unit, formation energy -34.64 eV per formula unit